# Crystal structures of Sr2NiWO6 (computed, ±6 kJ/mol)

a) Fm-3m, 121.1 Å³ per formula unit, relative energy 5.8 kJ/mol; a = 7.854 Å
   Sr (0.250, 0.750, 0.750): 12 O at 2.78 Å
   Ni (0.000, 0.500, 0.000): 6 O at 2.02 Å
   W (0.000, 0.000, 0.000): 6 O at 1.90 Å
   O (0.000, 0.500, 0.257): 1 W at 1.90 Å, 1 Ni at 2.02 Å, 4 Sr at 2.78 Å
b) I4/m, 120.8 Å³ per formula unit, relative energy 0.0 kJ/mol; a = 5.523 Å, c = 7.923 Å
   Sr (0.000, 0.500, 0.250): 12 O at 2.59–2.99 Å
   Ni (0.500, 0.500, 0.000): 6 O at 2.04 Å
   W (0.500, 0.500, 0.500): 6 O at 1.91 Å
   O (0.500, 0.500, 0.258): 1 W at 1.91 Å, 1 Ni at 2.05 Å, 4 Sr at 2.76 Å
   O (0.722, 0.206, 0.000): 1 W at 1.91 Å, 1 Ni at 2.04 Å, 4 Sr at 2.59–2.99 Å

---

# Crystal structures of Sr2PrBiO6 (±1.5 kcal/mol)

a) P2_1/c, 152.9 Å³ per formula unit, energy above the lowest 0.0 kcal/mol; a = 5.927 Å, b = 6.095 Å, c = 10.311 Å, β = 124.8 °
   Sr (0.263, 0.048, 0.749): 8 O at 2.50–3.04 Å
   Pr (0.000, 0.500, 0.500): 6 O at 2.32–2.34 Å
   Bi (0.500, 0.000, 0.500): 6 O at 2.09 Å
   O (0.629, 0.717, 0.443): 1 Bi at 2.10 Å, 1 Pr at 2.34 Å, 3 Sr at 2.52–3.04 Å
   O (0.733, 0.191, 0.449): 1 Bi at 2.09 Å, 1 Pr at 2.32 Å, 3 Sr at 2.53–3.02 Å
   O (0.164, 0.460, 0.765): 1 Bi at 2.09 Å, 1 Pr at 2.33 Å, 2 Sr at 2.50–2.60 Å

b) Pn-3, 155.6 Å³ per formula unit, energy above the lowest 9.9 kcal/mol; a = 8.538 Å; origin choice 2
   Sr (0.250, 0.250, 0.250): 12 O at 3.01 Å
   Sr (0.750, 0.750, 0.250): 8 O at 2.51–3.12 Å
   Pr (0.000, 0.000, 0.000): 6 O at 2.31 Å
   Bi (0.500, 0.500, 0.500): 6 O at 2.08 Å
   O (0.962, 0.047, 0.264): 1 Bi at 2.08 Å, 1 Pr at 2.31 Å, 3 Sr at 2.51–3.12 Å

c) Fm-3m, 160.3 Å³ per formula unit, energy above the lowest 30.8 kcal/mol; a = 8.623 Å
   Sr (0.750, 0.750, 0.250): 12 O at 3.05 Å
   Pr (0.500, 0.000, 0.000): 6 O at 2.26 Å
   Bi (0.500, 0.500, 0.000): 6 O at 2.05 Å
   O (0.238, 0.000, 0.000): 1 Bi at 2.05 Å, 1 Pr at 2.26 Å, 4 Sr at 3.05 Å